Polymorphs of Mg16TbAl12 (computed, ±4 kcal/mol)

a) R3m, 580.6 Å³ per formula unit, energy above the lowest 5.4 kcal/mol; a = 15.066 Å, c = 8.861 Å
   Tb: 7 Mg at 3.09–3.55 Å, 9 Al at 3.20–3.22 Å
   Mg: 4 to 12 Al at 2.80–3.22 Å, 3 to 7 Mg at 3.04–3.40 Å, 0 to 1 Tb at 3.09–3.55 Å
   Al: 3 Al at 2.66–2.79 Å, 6 to 8 Mg at 2.80–3.22 Å, 0 to 1 Tb at 3.20–3.22 Å
b) I-43m, 578.3 Å³ per formula unit, energy above the lowest 0.0 kcal/mol; a = 10.497 Å
   Tb: 12 Al at 3.21 Å, 4 Mg at 3.25 Å
   Mg: 5 to 6 Al at 2.84–3.16 Å, 6 to 8 Mg at 3.02–3.50 Å, 0 to 1 Tb at 3.25 Å
   Al: 3 Al at 2.69–2.77 Å, 7 Mg at 2.84–3.16 Å, 1 Tb at 3.21 Å


Crystal structure (±0.05 eV/atom)

### Tb3Ni8Al
Space group P6_3/mmc (No. 194), 24 atoms in the conventional cell
Cell: a = 5.054 Å, c = 16.020 Å
Tb ×4 at 0.6667 0.3333 0.4546
Tb ×2 at 0.6667 0.3333 0.2500
Al ×2 at 0.0000 0.0000 0.0000
Ni ×12 at 0.8317 0.6633 0.8741
Ni ×2 at 0.6667 0.3333 0.7500
Ni ×2 at 0.0000 0.0000 0.7500
Volume 177.2 Å³ per formula unit, formation energy -0.430 eV/atom